Mixtures of solids and their lowest-energy products at 0 K (calculated, from a machine-learned potential)

24 GeS + 16 Ir → 3 Ir4Ge5 + 9 GeS2 + 2 Ir2S3   -1043 ± 130 kJ/mol
PbS2 + Mo → Pb + MoS2   -189 ± 13 kJ/mol
3 ReS2 + 4 Y → 3 Re + 2 Y2S3   -1818 ± 40 kJ/mol